# Crystal structure (computed, from a machine-learned potential, ±0.03 eV per atom)

CdHgSe2
Space group R3m (No. 160), 12 atoms in the conventional cell
Cell: a = 4.297 Å, c = 21.013 Å
Cd ×3 at 0.0000 0.0000 0.4995
Hg ×3 at 0.6667 0.3333 0.3336
Se ×3 at 0.6667 0.3333 0.4590
Se ×3 at 0.0000 0.0000 0.6246
Volume 112.0 Å³ per formula unit, formation energy -2.05 eV per formula unit